Relaxed crystal structures (computed, machine-learned potential, ±0.7 kcal/mol per atom)

### Fe2VSe4
Space group P1 (No. 1), 7 atoms in the conventional cell
Cell: a = 4.888 Å, b = 5.853 Å, c = 6.372 Å, α = 116.22 °, β = 112.32 °, γ = 90.03 °
V ×1 at 0.4284 0.6114 0.2858; neighbours 5 Se at 2.36–2.58 Å, 2 Fe at 2.77 Å
Fe ×1 at 0.6430 0.5360 0.7152; neighbours 5 Se at 2.40–2.58 Å, 1 V at 2.77 Å
Fe ×1 at 0.2342 0.0646 0.5083; neighbours 4 Se at 2.40–2.46 Å, 1 V at 2.77 Å
Se ×1 at 0.1903 0.4826 0.8016; neighbours 3 Fe at 2.41–2.57 Å, 1 V at 2.58 Å
Se ×1 at 0.4249 0.1983 0.2646; neighbours 1 V at 2.36 Å, 2 Fe at 2.44–2.46 Å
Se ×1 at 0.6897 0.9502 0.7276; neighbours 2 Fe at 2.40–2.41 Å, 1 V at 2.41 Å
Se ×1 at 0.8894 0.6569 0.1969; neighbours 2 Fe at 2.40–2.58 Å, 2 V at 2.52–2.56 Å
Volume 148.2 Å³ per formula unit, formation energy -60 kcal/mol

### FeV2Se4
Space group C2/m (No. 12), 14 atoms in the conventional cell
Cell: a = 13.219 Å, b = 3.404 Å, c = 6.116 Å, β = 115.81 °
V ×4 at 0.7559 0.5000 0.3121; neighbours 6 Se at 2.44–2.66 Å
Fe ×2 at 0.0000 0.0000 0.0000; neighbours 6 Se at 2.49–2.57 Å
Se ×4 at 0.6075 0.5000 0.4510; neighbours 3 V at 2.44 Å, 1 Fe at 2.49 Å
Se ×4 at 0.8590 0.5000 0.0241; neighbours 2 Fe at 2.57 Å, 3 V at 2.59–2.66 Å
Volume 123.9 Å³ per formula unit, formation energy -120 kcal/mol

### FeV2Se4
Space group Cm (No. 8), 14 atoms in the conventional cell
Cell: a = 13.108 Å, b = 3.475 Å, c = 6.284 Å, β = 116.62 °
V ×2 at 0.9976 0.0000 0.0032; neighbours 6 Se at 2.51–2.58 Å
V ×2 at 0.7557 0.5000 0.3082; neighbours 6 Se at 2.44–2.69 Å
Fe ×2 at 0.7454 0.0000 0.6818; neighbours 6 Se at 2.42–2.81 Å
Se ×2 at 0.8929 0.0000 0.5496; neighbours 1 Fe at 2.42 Å, 3 V at 2.47–2.55 Å
Se ×2 at 0.6094 0.5000 0.4487; neighbours 2 V at 2.44–2.51 Å, 2 Fe at 2.45 Å
Se ×2 at 0.6375 0.0000 0.9811; neighbours 4 V at 2.58–2.61 Å, 1 Fe at 2.81 Å
Se ×2 at 0.8612 0.5000 0.0274; neighbours 3 V at 2.55–2.69 Å, 2 Fe at 2.66 Å
Volume 127.9 Å³ per formula unit, formation energy -116 kcal/mol


Relaxed crystal structure

Fe2VSe4
Space group Cm (No. 8), 14 atoms in the conventional cell
Cell: a = 13.056 Å, b = 3.452 Å, c = 6.178 Å, β = 116.20 °
V ×2 at 0.2556 0.5000 0.8075
Fe ×2 at 0.4988 0.0000 0.5047
Fe ×2 at 0.2439 0.0000 0.1856
Se ×2 at 0.3607 0.5000 0.5248
Se ×2 at 0.1395 0.0000 0.4787
Se ×2 at 0.3926 0.0000 0.0511
Se ×2 at 0.1090 0.5000 0.9476
Volume 124.9 Å³ per formula unit, formation energy -86 kcal/mol